## Mg6CoBiO8 polymorphs (calculated, machine-learned potential, ±10 kJ/mol)

1) Amm2, 187.1 Å³ per formula unit, energy above the lowest 0.0 kJ/mol; a = 4.132 Å, b = 4.132 Å, c = 21.916 Å
   Mg: 5 to 6 O at 2.06–2.27 Å
   Co: 5 O at 2.03–2.08 Å
   Bi: 4 O at 2.28 Å
   O: 0 to 2 Co at 2.03–2.08 Å, 1 to 6 Mg at 2.06–2.27 Å, 0 to 2 Bi at 2.28 Å
2) P4/mmm, 170.7 Å³ per formula unit, energy above the lowest 218.6 kJ/mol; a = 4.405 Å, c = 8.797 Å
   Mg: 6 O at 1.99–2.41 Å
   Co: 6 O at 2.10–2.20 Å
   Bi: 6 O at 2.20–2.30 Å
   O: 0 to 2 Co at 2.10–2.20 Å, 4 to 6 Mg at 1.99–2.41 Å, 0 to 2 Bi at 2.20–2.30 Å